Relaxed crystal structures (computed, ±0.03 eV/atom)

MgFe6O10F2
Space group P1 (No. 1), 19 atoms in the conventional cell
Cell: a = 4.988 Å, b = 5.010 Å, c = 8.666 Å, α = 88.81 °, β = 88.75 °, γ = 78.43 °
Mg ×1 at 0.5358 0.9466 0.6577; neighbours 4 O at 1.92–2.28 Å, 2 F at 1.93 Å
Fe ×1 at 0.0171 0.0200 0.0105; neighbours 5 O at 1.70–2.03 Å, 1 F at 2.31 Å
Fe ×1 at 0.0341 0.0375 0.3281; neighbours 5 O at 1.90–2.02 Å, 1 F at 2.15 Å
Fe ×1 at 0.0176 0.0561 0.6651; neighbours 4 O at 1.88–2.08 Å, 2 F at 2.03–2.11 Å
Fe ×1 at 0.4494 0.4391 0.1597; neighbours 5 O at 1.87–2.02 Å
Fe ×1 at 0.4252 0.4458 0.8387; neighbours 5 O at 1.88–2.03 Å
Fe ×1 at 0.4470 0.4621 0.4871; neighbours 5 O at 1.78–1.98 Å
O ×1 at 0.2083 0.1959 0.1634; neighbours 3 Fe at 1.87–1.97 Å
O ×1 at 0.2271 0.1742 0.5036; neighbours 3 Fe at 1.88–2.02 Å, 1 Mg at 2.19 Å
O ×1 at 0.2136 0.1621 0.8287; neighbours 3 Fe at 1.88–2.03 Å, 1 Mg at 2.28 Å
O ×1 at 0.7006 0.3041 0.9883; neighbours 3 Fe at 1.91–1.96 Å
O ×1 at 0.6912 0.3162 0.3386; neighbours 3 Fe at 1.81–2.00 Å
O ×1 at 0.6672 0.2977 0.6557; neighbours 3 Fe at 1.92–2.03 Å, 1 Mg at 2.00 Å
O ×1 at 0.2842 0.6915 0.9948; neighbours 3 Fe at 1.88–1.97 Å
O ×1 at 0.2893 0.6803 0.3361; neighbours 3 Fe at 1.78–2.02 Å
O ×1 at 0.2977 0.6885 0.6558; neighbours 3 Fe at 1.91–2.08 Å, 1 Mg at 1.92 Å
O ×1 at 0.8577 0.8798 0.1581; neighbours 2 Fe at 1.70–1.99 Å
F ×1 at 0.8132 0.8408 0.8107; neighbours 1 Mg at 1.93 Å, 2 Fe at 2.03–2.31 Å
F ×1 at 0.8235 0.8479 0.5052; neighbours 1 Mg at 1.93 Å, 2 Fe at 2.11–2.15 Å
Volume 212.1 Å³ per formula unit, formation energy −1.716 eV/atom

Ba2MgCuP2O8
Space group P1 (No. 1), 14 atoms in the conventional cell
Cell: a = 5.193 Å, b = 6.348 Å, c = 7.748 Å, α = 84.72 °, β = 84.89 °, γ = 67.90 °
Ba ×1 at 0.9180 0.1767 0.2353; neighbours 7 O at 2.60–2.96 Å
Ba ×1 at 0.1157 0.7753 0.7823; neighbours 7 O at 2.56–2.94 Å
Mg ×1 at 0.6917 0.7391 0.4783; neighbours 3 O at 1.91–1.99 Å
Cu ×1 at 0.3593 0.1668 0.5442; neighbours 3 O at 2.00–2.31 Å
P ×1 at 0.7463 0.3370 0.7312; neighbours 4 O at 1.52–1.57 Å
P ×1 at 0.2778 0.6057 0.2759; neighbours 4 O at 1.52–1.56 Å
O ×1 at 0.5683 0.6028 0.3087; neighbours 1 P at 1.55 Å, 1 Mg at 1.91 Å, 1 Ba at 2.71 Å
O ×1 at 0.9420 0.2094 0.5808; neighbours 1 P at 1.55 Å, 1 Cu at 2.08 Å, 2 Ba at 2.72–2.90 Å
O ×1 at 0.4493 0.3487 0.7113; neighbours 1 P at 1.54 Å, 1 Cu at 2.00 Å, 1 Ba at 2.69 Å
O ×1 at 0.0700 0.7281 0.4254; neighbours 1 P at 1.56 Å, 1 Mg at 1.95 Å, 2 Ba at 2.85–2.94 Å
O ×1 at 0.7248 0.5907 0.7167; neighbours 1 P at 1.57 Å, 1 Mg at 1.99 Å, 2 Ba at 2.80–2.94 Å
O ×1 at 0.1745 0.7470 0.1086; neighbours 1 P at 1.52 Å, 2 Ba at 2.56–2.78 Å
O ×1 at 0.8596 0.2149 0.9022; neighbours 1 P at 1.52 Å, 2 Ba at 2.60–2.81 Å
O ×1 at 0.3027 0.3578 0.2731; neighbours 1 P at 1.53 Å, 1 Cu at 2.31 Å, 2 Ba at 2.70–2.96 Å
Volume 235.3 Å³ per formula unit, formation energy −2.658 eV/atom

SrCa3Lu9O18
Space group P-1 (No. 2), 62 atoms in the conventional cell
Cell: a = 3.319 Å, b = 17.164 Å, c = 17.275 Å, α = 60.30 °, β = 89.26 °, γ = 89.01 °
Sr ×2 at 0.7384 0.8280 0.3339; neighbours 9 O at 2.61–3.15 Å
Ca ×2 at 0.2385 0.1799 0.9856; neighbours 8 O at 2.37–2.92 Å
Ca ×2 at 0.2529 0.8389 0.6706; neighbours 8 O at 2.37–2.61 Å
Ca ×2 at 0.2673 0.4885 0.3369; neighbours 8 O at 2.42–3.03 Å
Lu ×2 at 0.2293 0.0651 0.2106; neighbours 6 O at 2.13–2.32 Å
Lu ×2 at 0.2281 0.7296 0.5533; neighbours 6 O at 2.14–2.31 Å
Lu ×2 at 0.2565 0.7125 0.2246; neighbours 6 O at 2.16–2.30 Å
Lu ×2 at 0.2888 0.3695 0.2459; neighbours 6 O at 2.15–2.29 Å
Lu ×2 at 0.2271 0.3952 0.8716; neighbours 6 O at 2.14–2.33 Å
Lu ×2 at 0.2749 0.7252 0.8993; neighbours 6 O at 2.10–2.38 Å
Lu ×2 at 0.2534 0.3974 0.5525; neighbours 6 O at 2.16–2.28 Å
Lu ×2 at 0.2530 0.0524 0.8980; neighbours 6 O at 2.15–2.28 Å
Lu ×2 at 0.2592 0.0494 0.5543; neighbours 7 O at 2.19–3.14 Å
O ×2 at 0.2647 0.3044 0.5022; neighbours 3 Lu at 2.14–2.16 Å, 1 Sr at 2.61 Å, 1 Ca at 3.03 Å
O ×2 at 0.2492 0.1953 0.8095; neighbours 3 Lu at 2.15 Å, 1 Sr at 2.70 Å, 1 Ca at 2.92 Å
O ×2 at 0.2707 0.9736 0.7002; neighbours 3 Lu at 2.13–2.19 Å, 1 Ca at 2.61 Å, 1 Sr at 3.15 Å
O ×2 at 0.2211 0.1996 0.2118; neighbours 3 Lu at 2.32–2.38 Å, 2 Ca at 2.38–2.52 Å
O ×2 at 0.2183 0.6047 0.6812; neighbours 3 Lu at 2.19–2.25 Å, 2 Ca at 2.42–2.44 Å
O ×2 at 0.2650 0.7118 0.0982; neighbours 3 Lu at 2.19–2.33 Å, 2 Ca at 2.37 Å
O ×2 at 0.2541 0.9223 0.0269; neighbours 3 Lu at 2.24–2.28 Å, 2 Ca at 2.49 Å
O ×2 at 0.2398 0.0494 0.4256; neighbours 3 Lu at 2.23–2.29 Å, 2 Ca at 2.43–2.48 Å
O ×2 at 0.2450 0.5296 0.5482; neighbours 3 Lu at 2.23–2.28 Å, 2 Ca at 2.47–2.50 Å
O ×2 at 0.2782 0.2351 0.3766; neighbours 4 Lu at 2.29–3.14 Å, 2 Ca at 2.37–2.55 Å
O ×2 at 0.2367 0.3926 0.7399; neighbours 3 Lu at 2.30 Å, 2 Ca at 2.44 Å
O ×2 at 0.2726 0.8577 0.8924; neighbours 3 Lu at 2.22–2.32 Å, 2 Ca at 2.49–2.52 Å
O ×2 at 0.2255 0.3288 0.0163; neighbours 3 Lu at 2.10–2.17 Å, 1 Ca at 2.86 Å
O ×2 at 0.1927 0.6777 0.8044; neighbours 3 Lu at 2.18–2.23 Å, 1 Ca at 2.59 Å
O ×2 at 0.2786 0.5137 0.1708; neighbours 3 Lu at 2.14 Å, 1 Ca at 2.68 Å
O ×2 at 0.2401 0.9536 0.1877; neighbours 3 Lu at 2.14–2.26 Å, 2 Sr at 2.89 Å
O ×2 at 0.2412 0.8672 0.4351; neighbours 3 Lu at 2.23–2.28 Å, 2 Sr at 2.70–2.75 Å
O ×2 at 0.2455 0.6912 0.3608; neighbours 3 Lu at 2.20–2.25 Å, 2 Sr at 2.71 Å
Volume 427.3 Å³ per formula unit, formation energy −3.644 eV/atom

Relaxed crystal structures (±1.5 kcal/mol per atom)

ThRu4B4
Space group I4_1/acd (No. 142), 72 atoms in the conventional cell, origin choice 2
Cell: a = 7.514 Å, c = 15.132 Å
Th ×8 at 0.0000 0.2500 0.1250; neighbours 12 Ru at 2.95–3.23 Å, 12 B at 3.00–3.19 Å
B ×32 at 0.8332 0.3962 0.9568; neighbours 1 B at 1.81 Å, 5 Ru at 2.14–2.29 Å, 3 Th at 3.00–3.19 Å
Ru ×32 at 0.8852 0.6044 0.0637; neighbours 5 B at 2.14–2.29 Å, 6 Ru at 2.71–3.15 Å, 3 Th at 2.95–3.23 Å
Volume 106.8 Å³ per formula unit, formation energy -104 kcal/mol
Same arrangement of atoms: UOs4B4, PrRu4B4, LuRh4B4, LuRu4B4

SnC2Cl2
Space group Ima2 (No. 46), 20 atoms in the conventional cell
Cell: a = 9.977 Å, b = 9.622 Å, c = 5.164 Å
Sn ×4 at 0.7500 0.8833 0.3985; neighbours 4 Cl at 2.53–2.85 Å
C ×4 at 0.7500 0.2488 0.8960; neighbours 2 C at 1.23–1.35 Å
C ×4 at 0.2500 0.7506 0.1573; neighbours 2 C at 1.23–1.35 Å
Cl ×8 at 0.4105 0.1485 0.0249; neighbours 2 Sn at 2.53–2.85 Å
Volume 123.9 Å³ per formula unit, formation energy -15 kcal/mol

LiScSi
Space group F-43m (No. 216), 12 atoms in the conventional cell
Cell: a = 6.305 Å
Li ×4 at 0.0000 0.0000 0.0000; neighbours 4 Sc at 2.73 Å
Sc ×4 at 0.2500 0.7500 0.2500; neighbours 4 Si at 2.73 Å, 4 Li at 2.73 Å
Si ×4 at 0.0000 0.0000 0.5000; neighbours 4 Sc at 2.73 Å
Volume 62.7 Å³ per formula unit, formation energy 4 kcal/mol
Same arrangement of atoms: BeZrCd

Pr3TiSb5
Space group P6_3/mcm (No. 193), 18 atoms in the conventional cell
Cell: a = 9.344 Å, c = 6.167 Å
Pr ×6 at 0.0000 0.3828 0.7500; neighbours 9 Sb at 3.15–3.40 Å, 10 Pr at 3.78–5.04 Å, 2 Ti at 3.90 Å
Ti ×2 at 0.0000 0.0000 0.5000; neighbours 6 Sb at 2.83 Å, 2 Ti at 3.08 Å, 6 Pr at 3.90 Å
Sb ×6 at 0.0000 0.7461 0.7500; neighbours 2 Ti at 2.83 Å, 5 Pr at 3.15–3.40 Å
Sb ×4 at 0.6667 0.3333 0.5000; neighbours 2 Sb at 3.08 Å, 6 Pr at 3.29 Å
Volume 233.2 Å³ per formula unit, formation energy -235 kcal/mol
Same arrangement of atoms: U3VSb5